## Relaxed crystal structure (computed, ±0.7 kcal/mol per atom)

### ErFeGe2O7
Space group C2/m (No. 12), 44 atoms in the conventional cell
Cell: a = 10.716 Å, b = 8.438 Å, c = 6.667 Å, β = 117.76 °
Er ×4 at 0.0000 0.2118 0.5000; neighbours 8 O at 2.20–3.01 Å
Fe ×4 at 0.0000 0.6959 0.0000; neighbours 6 O at 1.97–2.11 Å
Ge ×4 at 0.2006 0.5000 0.4322; neighbours 4 O at 1.72–1.80 Å
Ge ×4 at 0.7207 0.5000 0.0130; neighbours 4 O at 1.75–1.77 Å
O ×4 at 0.8161 0.5000 0.3120; neighbours 2 Ge at 1.77–1.80 Å, 2 Er at 3.01 Å
O ×4 at 0.6294 0.5000 0.5291; neighbours 1 Ge at 1.72 Å, 2 Er at 2.21 Å
O ×4 at 0.1316 0.5000 0.0362; neighbours 1 Ge at 1.76 Å, 2 Fe at 2.11 Å
O ×8 at 0.1128 0.6788 0.3312; neighbours 1 Ge at 1.74 Å, 1 Fe at 1.97 Å, 1 Er at 2.20 Å
O ×8 at 0.1120 0.1658 0.9006; neighbours 1 Ge at 1.75 Å, 1 Fe at 2.00 Å, 1 Er at 2.40 Å
Volume 133.4 Å³ per formula unit, formation energy -611 kcal/mol